Crystal structures (calculated, from a machine-learned potential, ±0.05 eV/atom)

### HoFeCu
Space group Imma (No. 74), 12 atoms in the conventional cell
Cell: a = 5.049 Å, b = 5.207 Å, c = 7.454 Å
Ho ×4 at 0.5000 0.7500 0.6203; neighbours 6 Cu at 2.98–3.12 Å, 6 Fe at 3.03–3.05 Å, 4 Ho at 3.16–3.18 Å
Fe ×4 at 0.7500 0.2500 0.7500; neighbours 2 Fe at 2.52 Å, 4 Cu at 2.60 Å, 6 Ho at 3.03–3.05 Å
Cu ×4 at 0.0000 0.0000 0.5000; neighbours 4 Fe at 2.60 Å, 2 Cu at 2.60 Å, 6 Ho at 2.98–3.12 Å
Volume 49.0 Å³ per formula unit, formation energy -0.066 eV/atom

### CaH5B3O8
Space group P2_1/c (No. 14), 68 atoms in the conventional cell
Cell: a = 6.039 Å, b = 11.210 Å, c = 8.757 Å, β = 111.42 °
Ca ×4 at 0.7330 0.2940 0.1336; neighbours 9 O at 2.33–3.10 Å
B ×4 at 0.3143 0.2892 0.8318; neighbours 3 O at 1.36–1.37 Å
B ×4 at 0.1639 0.3299 0.5354; neighbours 4 O at 1.44–1.52 Å
B ×4 at 0.5069 0.4463 0.7222; neighbours 4 O at 1.46–1.48 Å
H ×4 at 0.8634 0.4208 0.4152; neighbours 1 O at 0.98 Å
H ×4 at 0.6790 0.6047 0.7984; neighbours 1 O at 0.96 Å
H ×4 at 0.7079 0.4690 0.5805; neighbours 1 O at 0.98 Å
H ×4 at 0.0159 0.5310 0.1783; neighbours 1 O at 0.98 Å
H ×4 at 0.7823 0.5274 0.0173; neighbours 1 O at 0.97 Å
O ×4 at 0.3150 0.2532 0.4773; neighbours 2 B at 1.36–1.47 Å, 1 Ca at 2.45 Å
O ×4 at 0.1412 0.2671 0.6828; neighbours 2 B at 1.36–1.52 Å, 1 Ca at 2.44 Å
O ×4 at 0.9263 0.3402 0.4141; neighbours 1 H at 0.98 Å, 1 B at 1.44 Å, 2 Ca at 2.36–2.99 Å
O ×4 at 0.5143 0.3529 0.8439; neighbours 2 B at 1.37–1.48 Å, 2 Ca at 2.48–3.10 Å
O ×4 at 0.2787 0.4443 0.5858; neighbours 2 B at 1.45 Å
O ×4 at 0.5398 0.5644 0.8013; neighbours 1 H at 0.96 Å, 1 B at 1.47 Å, 1 Ca at 2.50 Å
O ×4 at 0.7097 0.4186 0.6724; neighbours 1 H at 0.98 Å, 1 B at 1.48 Å, 1 Ca at 2.42 Å
O ×4 at 0.8783 0.4833 0.1138; neighbours 2 H at 0.97 Å, 1 Ca at 2.33 Å
Volume 138.0 Å³ per formula unit, formation energy -2.175 eV/atom

### Mg14BC
Space group C2 (No. 5), 32 atoms in the conventional cell
Cell: a = 5.609 Å, b = 22.429 Å, c = 5.601 Å, β = 110.80 °
Mg ×4 at 0.2528 0.5807 0.2547; neighbours 1 B at 2.30 Å, 12 Mg at 3.13–3.29 Å
Mg ×4 at 0.7543 0.3641 0.2517; neighbours 1 C at 2.22 Å, 12 Mg at 3.08–3.32 Å
Mg ×4 at 0.7500 0.6523 0.2335; neighbours 1 B at 2.29 Å, 12 Mg at 3.08–3.37 Å
Mg ×4 at 0.7600 0.2951 0.7338; neighbours 1 C at 2.19 Å, 12 Mg at 3.10–3.30 Å
Mg ×4 at 0.7383 0.4371 0.7608; neighbours 12 Mg at 3.13–3.32 Å
Mg ×4 at 0.7492 0.5073 0.2467; neighbours 1 B at 2.31 Å, 12 Mg at 3.13–3.30 Å
Mg ×4 at 0.7513 0.2266 0.2449; neighbours 1 C at 2.21 Å, 12 Mg at 3.08–3.37 Å
B ×2 at 0.0000 0.5812 0.5000; neighbours 6 Mg at 2.29 Å
C ×2 at 0.0000 0.2941 0.5000; neighbours 6 Mg at 2.19–2.22 Å
Volume 329.3 Å³ per formula unit, formation energy 0.133 eV/atom

Crystal structures (±0.07 eV/atom)

MoC
Space group P-6m2 (No. 187), 2 atoms in the conventional cell
Cell: a = 2.898 Å, c = 2.815 Å
Mo ×1 at 0.6667 0.3333 0.5000; neighbours 6 C at 2.19 Å, 8 Mo at 2.82–2.90 Å
C ×1 at 0.0000 0.0000 0.0000; neighbours 6 Mo at 2.19 Å
Volume 20.5 Å³ per formula unit, formation energy −0.157 eV/atom
Same arrangement of atoms: OsB

---

NaNbWO7
Space group Cc (No. 9), 40 atoms in the conventional cell
Cell: a = 10.343 Å, b = 10.224 Å, c = 7.251 Å, β = 133.18 °
Na ×4 at 0.2714 0.7116 0.5118; neighbours 8 O at 2.46–2.96 Å
Nb ×4 at 0.9880 0.4791 0.4951; neighbours 6 O at 1.84–2.16 Å
W ×4 at 0.2132 0.2455 0.4443; neighbours 6 O at 1.77–2.25 Å
O ×4 at 0.5361 0.4324 0.2946; neighbours 2 Na at 2.49–2.87 Å
O ×4 at 0.1837 0.3721 0.2458; neighbours 1 W at 1.80 Å, 1 Nb at 2.16 Å, 1 Na at 2.56 Å
O ×4 at 0.1823 0.3667 0.6171; neighbours 1 Nb at 1.93 Å, 1 W at 1.94 Å, 1 Na at 2.46 Å
O ×4 at 0.9945 0.1833 0.2379; neighbours 2 W at 1.77–2.25 Å
O ×4 at 0.3111 0.8651 0.2523; neighbours 1 Nb at 1.84 Å, 1 W at 2.05 Å, 1 Na at 2.69 Å
O ×4 at 0.3171 0.8741 0.8909; neighbours 1 W at 1.84 Å, 1 Nb at 2.03 Å, 1 Na at 2.96 Å
O ×4 at 0.5026 0.0706 0.2604; neighbours 2 Nb at 1.89–2.04 Å, 2 Na at 2.49–2.83 Å
Volume 139.8 Å³ per formula unit, formation energy −1.973 eV/atom

---

GdThRu2
Space group Fm-3m (No. 225), 16 atoms in the conventional cell
Cell: a = 6.932 Å
Gd ×4 at 0.0000 0.0000 0.5000; neighbours 8 Ru at 3.00 Å, 6 Th at 3.47 Å
Th ×4 at 0.5000 0.5000 0.0000; neighbours 8 Ru at 3.00 Å, 6 Gd at 3.47 Å, 12 Th at 4.90 Å
Ru ×8 at 0.2500 0.7500 0.7500; neighbours 4 Gd at 3.00 Å, 4 Th at 3.00 Å, 6 Ru at 3.47 Å
Volume 83.3 Å³ per formula unit, formation energy −0.330 eV/atom
Same arrangement of atoms: PmCu2Ga, HfNi2Al, LuPd2In, YbPd2Au

---

Fe3O5F
Space group Pmn2_1 (No. 31), 18 atoms in the conventional cell
Cell: a = 2.884 Å, b = 4.548 Å, c = 13.643 Å
Fe ×2 at 0.5000 0.7199 0.0008; neighbours 6 O at 1.87–1.90 Å
Fe ×2 at 0.5000 0.7739 0.3404; neighbours 5 O at 1.88–1.98 Å, 1 F at 2.16 Å
Fe ×2 at 0.5000 0.7966 0.6585; neighbours 4 O at 1.88–1.99 Å, 2 F at 2.03 Å
O ×2 at 0.0000 0.9399 0.2719; neighbours 3 Fe at 1.88–1.96 Å
O ×2 at 0.0000 0.9865 0.5970; neighbours 3 Fe at 1.87 Å
O ×2 at 0.0000 0.9028 0.9377; neighbours 3 Fe at 1.87–1.98 Å
O ×2 at 0.5000 0.4691 0.5620; neighbours 3 Fe at 1.87–1.99 Å
O ×2 at 0.5000 0.4251 0.9018; neighbours 3 Fe at 1.90 Å
F ×2 at 0.5000 0.4341 0.2298; neighbours 3 Fe at 2.03–2.16 Å
Volume 89.5 Å³ per formula unit, formation energy −1.527 eV/atom

---

MgZn2Mn4S8
Space group R-3m (No. 166), 45 atoms in the conventional cell
Cell: a = 7.154 Å, c = 18.607 Å
Mg ×3 at 0.3333 0.6667 0.1667; neighbours 6 S at 2.58 Å
Mn ×9 at 0.8333 0.1667 0.1667; neighbours 6 S at 2.40–2.55 Å
Mn ×3 at 0.6667 0.3333 0.3333; neighbours 6 S at 2.59 Å
Zn ×6 at 0.3333 0.6667 0.3124; neighbours 4 S at 2.26–2.40 Å
S ×18 at 0.5015 0.4985 0.2480; neighbours 1 Zn at 2.40 Å, 3 Mn at 2.55–2.59 Å, 1 Mg at 2.58 Å
S ×6 at 0.6667 0.3333 0.1005; neighbours 1 Zn at 2.26 Å, 3 Mn at 2.40 Å
Volume 274.9 Å³ per formula unit, formation energy −0.977 eV/atom
Same arrangement of atoms: MgCu2Ir4S8, MgZn2Co4S8, MgZn2Fe4S8, MgBe2Co4O8

---

Ba3La2Cl12
Space group P4/mbm (No. 127), 34 atoms in the conventional cell
Cell: a = 11.374 Å, c = 7.110 Å
Ba ×2 at 0.5000 0.5000 0.0000; neighbours 8 Cl at 3.12 Å
Ba ×4 at 0.1797 0.6797 0.5000; neighbours 12 Cl at 3.32–3.55 Å
La ×4 at 0.8661 0.6339 0.0000; neighbours 9 Cl at 2.78–3.58 Å
Cl ×4 at 0.0000 0.5000 0.2682; neighbours 2 La at 2.88 Å, 2 Ba at 3.33 Å
Cl ×16 at 0.7044 0.5668 0.2733; neighbours 1 La at 2.78 Å, 3 Ba at 3.12–3.49 Å
Cl ×4 at 0.1775 0.6775 0.0000; neighbours 3 La at 3.03–3.58 Å, 2 Ba at 3.55 Å
Volume 459.9 Å³ per formula unit, formation energy −2.856 eV/atom
Same arrangement of atoms: Ba3La2Br12

---

DyMnAl
Space group Imma (No. 74), 12 atoms in the conventional cell
Cell: a = 5.511 Å, b = 5.563 Å, c = 7.685 Å
Dy ×4 at 0.5000 0.7500 0.8772; neighbours 6 Mn at 3.18–3.25 Å, 6 Al at 3.22 Å, 4 Dy at 3.36–3.38 Å
Mn ×4 at 0.7500 0.2500 0.7500; neighbours 4 Al at 2.74 Å, 2 Mn at 2.76 Å, 6 Dy at 3.18–3.25 Å
Al ×4 at 0.5000 0.0000 0.5000; neighbours 4 Mn at 2.74 Å, 2 Al at 2.78 Å, 6 Dy at 3.22 Å
Volume 58.9 Å³ per formula unit, formation energy −0.350 eV/atom

---

KCaTbBiO6
Space group F-43m (No. 216), 40 atoms in the conventional cell
Cell: a = 8.324 Å
K ×4 at 0.0000 0.0000 0.0000; neighbours 12 O at 2.94 Å
Ca ×4 at 0.5000 0.5000 0.5000; neighbours 12 O at 2.94 Å
Tb ×4 at 0.2500 0.7500 0.7500; neighbours 6 O at 2.11 Å
Bi ×4 at 0.2500 0.2500 0.7500; neighbours 6 O at 2.05 Å
O ×24 at 0.2500 0.7500 0.4965; neighbours 1 Bi at 2.05 Å, 1 Tb at 2.11 Å, 2 K at 2.94 Å, 2 Ca at 2.94 Å
Volume 144.2 Å³ per formula unit, formation energy −2.223 eV/atom
Same arrangement of atoms: SmEuCrSnO6, SrInHfSbO6, SrLaEuNbO6, SrSnVWO6